# Relaxed crystal structures (calculated, ±0.05 eV/atom)

### Ag4MgMn4O16
Space group P2/m (No. 10), 25 atoms in the conventional cell
Cell: a = 6.321 Å, b = 6.039 Å, c = 8.533 Å, β = 94.83 °
Mg ×1 at 0.5000 0.0000 0.0000; neighbours 6 O at 2.04–2.15 Å
Mn ×2 at 0.7365 0.0000 0.3660; neighbours 4 O at 1.62–1.71 Å
Mn ×2 at 0.2611 0.5000 0.8797; neighbours 4 O at 1.61–1.68 Å
Ag ×4 at 0.7641 0.2561 0.7405; neighbours 6 O at 2.25–2.48 Å
O ×2 at 0.5460 0.5000 0.2319; neighbours 1 Mn at 1.61 Å, 2 Ag at 2.48 Å
O ×4 at 0.7364 0.2191 0.4752; neighbours 1 Mn at 1.62 Å, 1 Ag at 2.27 Å
O ×2 at 0.9665 0.5000 0.2305; neighbours 1 Mn at 1.65 Å, 2 Ag at 2.25 Å
O ×2 at 0.5123 0.0000 0.2398; neighbours 1 Mn at 1.71 Å, 1 Mg at 2.04 Å, 2 Ag at 2.35 Å
O ×4 at 0.2781 0.7289 0.9916; neighbours 1 Mn at 1.68 Å, 1 Mg at 2.15 Å, 1 Ag at 2.33 Å
O ×2 at 0.0564 0.0000 0.7330; neighbours 1 Mn at 1.62 Å, 2 Ag at 2.41 Å
Volume 324.6 Å³ per formula unit, formation energy -1.004 eV/atom

---

### ErAgTe2
Space group P-42_1m (No. 113), 8 atoms in the conventional cell
Cell: a = 7.033 Å, c = 4.565 Å
Er ×2 at 0.0000 0.5000 0.1970; neighbours 6 Te at 2.99–3.08 Å, 4 Ag at 3.63 Å, 2 Er at 4.56 Å
Ag ×2 at 0.0000 0.0000 0.0000; neighbours 4 Te at 2.86 Å, 4 Er at 3.63 Å
Te ×4 at 0.2976 0.2024 0.2914; neighbours 2 Ag at 2.86 Å, 3 Er at 2.99–3.08 Å
Volume 112.9 Å³ per formula unit, formation energy -1.091 eV/atom

---

### SrCaI4
Space group P2/m (No. 10), 6 atoms in the conventional cell
Cell: a = 6.927 Å, b = 4.590 Å, c = 7.986 Å, β = 90.19 °
Sr ×1 at 0.0000 0.0000 0.0000; neighbours 6 I at 3.25 Å
Ca ×1 at 0.0000 0.5000 0.5000; neighbours 6 I at 3.13 Å
I ×2 at 0.2520 0.0000 0.3446; neighbours 2 Ca at 3.14 Å, 1 Sr at 3.25 Å
I ×2 at 0.2600 0.5000 0.8217; neighbours 1 Ca at 3.13 Å, 2 Sr at 3.25 Å
Volume 253.9 Å³ per formula unit, formation energy -1.898 eV/atom

---

### Co29O40
Space group I-4 (No. 82), 138 atoms in the conventional cell
Cell: a = 12.701 Å, c = 8.032 Å
Co ×8 at 0.1996 0.9000 0.2500; neighbours 4 O at 1.93 Å
Co ×8 at 0.0005 0.7486 0.1247; neighbours 6 O at 1.87–1.93 Å
Co ×8 at 0.0500 0.6001 0.8776; neighbours 6 O at 1.87–1.94 Å
Co ×8 at 0.2001 0.1500 0.1261; neighbours 6 O at 1.90 Å
Co ×8 at 0.1000 0.9495 0.6248; neighbours 6 O at 1.90 Å
Co ×8 at 0.0988 0.6979 0.4971; neighbours 4 O at 1.92–1.95 Å
Co ×8 at 0.3500 0.1986 0.8760; neighbours 6 O at 1.87–1.94 Å
Co ×2 at 0.0000 0.0000 0.0000; neighbours 4 O at 1.93 Å
O ×8 at 0.1445 0.7893 0.1104; neighbours 4 Co at 1.90–1.93 Å
O ×8 at 0.0565 0.6127 0.1089; neighbours 3 Co at 1.87 Å
O ×8 at 0.0109 0.7444 0.8885; neighbours 4 Co at 1.90–1.93 Å
O ×8 at 0.4113 0.0444 0.3625; neighbours 4 Co at 1.90–1.94 Å
O ×8 at 0.3446 0.1890 0.1121; neighbours 4 Co at 1.90–1.93 Å
O ×8 at 0.2891 0.8552 0.8606; neighbours 4 Co at 1.90–1.92 Å
O ×8 at 0.2445 0.9886 0.6386; neighbours 4 Co at 1.90 Å
O ×8 at 0.1104 0.9438 0.8606; neighbours 4 Co at 1.90–1.93 Å
O ×8 at 0.1543 0.8099 0.6374; neighbours 4 Co at 1.90–1.95 Å
O ×8 at 0.0448 0.0888 0.6114; neighbours 4 Co at 1.90–1.93 Å
Volume 647.8 Å³ per formula unit, formation energy -1.327 eV/atom

---

### La5Ga3
Space group P4/ncc (No. 130), 32 atoms in the conventional cell, origin choice 2
Cell: a = 8.015 Å, c = 14.682 Å
La ×4 at 0.7500 0.7500 0.7815; neighbours 5 Ga at 3.15–3.24 Å, 8 La at 3.54–3.87 Å
La ×16 at 0.5893 0.0641 0.1018; neighbours 5 Ga at 3.16–3.42 Å, 11 La at 3.47–4.39 Å
Ga ×8 at 0.8676 0.1324 0.2500; neighbours 1 Ga at 2.67 Å, 8 La at 3.16–3.28 Å
Ga ×4 at 0.7500 0.7500 0.4959; neighbours 9 La at 3.15–3.42 Å
Volume 235.8 Å³ per formula unit, formation energy -0.505 eV/atom

---

### Na5CoO4
Space group Pbca (No. 61), 80 atoms in the conventional cell
Cell: a = 10.208 Å, b = 10.518 Å, c = 10.332 Å
Na ×8 at 0.1424 0.9000 0.6174; neighbours 4 O at 2.27–2.44 Å
Na ×8 at 0.8325 0.8843 0.1041; neighbours 4 O at 2.26–2.43 Å
Na ×8 at 0.3607 0.8847 0.8464; neighbours 4 O at 2.30–2.40 Å
Na ×8 at 0.0852 0.8558 0.8817; neighbours 4 O at 2.23–2.33 Å
Na ×8 at 0.3964 0.8351 0.1214; neighbours 4 O at 2.31–2.33 Å
Co ×8 at 0.1137 0.8707 0.1495; neighbours 4 O at 1.86–1.93 Å
O ×8 at 0.5009 0.9777 0.2603; neighbours 1 Co at 1.86 Å, 5 Na at 2.30–2.44 Å
O ×8 at 0.2280 0.9494 0.0268; neighbours 1 Co at 1.91 Å, 5 Na at 2.27–2.40 Å
O ×8 at 0.0021 0.7559 0.0539; neighbours 1 Co at 1.93 Å, 5 Na at 2.23–2.31 Å
O ×8 at 0.2219 0.7612 0.2461; neighbours 1 Co at 1.88 Å, 5 Na at 2.30–2.33 Å
Volume 138.7 Å³ per formula unit, formation energy -1.488 eV/atom

---

### NH3
Space group P2_12_12_1 (No. 19), 16 atoms in the conventional cell
Cell: a = 3.477 Å, b = 5.727 Å, c = 5.863 Å
H ×4 at 0.1245 0.4802 0.0478; neighbours 1 N at 1.02 Å
H ×4 at 0.7407 0.5677 0.9149; neighbours 1 N at 1.02 Å
H ×4 at 0.9758 0.3431 0.8207; neighbours 1 N at 1.02 Å
N ×4 at 0.0107 0.5050 0.8897; neighbours 3 H at 1.02 Å
Volume 29.2 Å³ per formula unit, formation energy -0.305 eV/atom

---

### Zr3Ta
Space group Pm-3m (No. 221), 4 atoms in the conventional cell
Cell: a = 4.424 Å
Zr ×3 at 0.0000 0.5000 0.5000; neighbours 8 Zr at 3.13 Å, 4 Ta at 3.13 Å
Ta ×1 at 0.0000 0.0000 0.0000; neighbours 12 Zr at 3.13 Å
Volume 86.6 Å³ per formula unit, formation energy 0.163 eV/atom